Crystal structure (calculated, ±3 kJ/mol per atom)

W3P2O13
Space group Pnma (No. 62), 72 atoms in the conventional cell
Cell: a = 11.941 Å, b = 5.318 Å, c = 15.332 Å
P ×4 at 0.2031 0.7500 0.0645; neighbours 4 O at 1.50–1.57 Å
P ×4 at 0.0203 0.2500 0.8530; neighbours 4 O at 1.51–1.59 Å
W ×4 at 0.1309 0.7500 0.6018; neighbours 6 O at 1.84–2.04 Å
W ×4 at 0.0829 0.7500 0.3627; neighbours 6 O at 1.88–2.04 Å
W ×4 at 0.2965 0.2500 0.3392; neighbours 6 O at 1.78–2.04 Å
O ×4 at 0.4631 0.2500 0.7346; neighbours 1 P at 1.51 Å, 1 W at 2.04 Å
O ×4 at 0.1549 0.7500 0.7294; neighbours 2 W at 1.78–1.98 Å
O ×8 at 0.8072 0.5017 0.6684; neighbours 2 W at 1.81–1.93 Å
O ×8 at 0.5861 0.4869 0.6298; neighbours 1 P at 1.51 Å, 1 W at 2.04 Å
O ×4 at 0.3733 0.2500 0.9802; neighbours 2 W at 1.87 Å
O ×4 at 0.2291 0.7500 0.9688; neighbours 1 P at 1.50 Å, 1 W at 2.01 Å
O ×4 at 0.0717 0.7500 0.0723; neighbours 2 P at 1.57 Å
O ×8 at 0.2446 0.5120 0.1076; neighbours 1 P at 1.51 Å, 1 W at 2.04 Å
O ×8 at 0.4746 0.4996 0.1129; neighbours 2 W at 1.84–1.89 Å
Volume 243.4 Å³ per formula unit, formation energy -3993 kJ/mol